# Crystal structures (computed, from a machine-learned potential, ±1.5 kcal/mol per atom)

RuAl2
Space group I4/mmm (No. 139), 6 atoms in the conventional cell
Cell: a = 3.119 Å, c = 8.419 Å
Al ×4 at 0.5000 0.5000 0.1591; neighbours 5 Ru at 2.58–2.87 Å, 5 Al at 2.68 Å
Ru ×2 at 0.5000 0.5000 0.5000; neighbours 10 Al at 2.58–2.87 Å, 4 Ru at 3.12 Å
Volume 41.0 Å³ per formula unit, formation energy -48 kcal/mol
Same arrangement of atoms: YbAg2

---

CuTbO3
Space group Pm-3m (No. 221), 5 atoms in the conventional cell
Cell: a = 3.743 Å
Tb ×1 at 0.5000 0.5000 0.5000; neighbours 12 O at 2.65 Å
Cu ×1 at 0.0000 0.0000 0.0000; neighbours 6 O at 1.87 Å
O ×3 at 0.0000 0.0000 0.5000; neighbours 2 Cu at 1.87 Å, 4 Tb at 2.65 Å
Volume 52.4 Å³ per formula unit, formation energy -239 kcal/mol
Same arrangement of atoms: LaReN3, GdCrO3, BaReO3, RbAuF3

---

VUH3O7
Space group P2_1/c (No. 14), 48 atoms in the conventional cell
Cell: a = 6.798 Å, b = 8.173 Å, c = 10.451 Å, β = 108.53 °
U ×4 at 0.0166 0.4781 0.8218; neighbours 7 O at 1.81–2.43 Å
V ×4 at 0.1319 0.6424 0.5586; neighbours 5 O at 1.59–1.92 Å
H ×4 at 0.3645 0.7268 0.8126; neighbours 1 O at 1.04 Å
H ×4 at 0.6014 0.6704 0.8115; neighbours 1 O at 1.00 Å
H ×4 at 0.5661 0.6969 0.9546; neighbours 1 O at 0.99 Å
O ×4 at 0.0329 0.4410 0.6097; neighbours 2 V at 1.89–1.92 Å, 1 U at 2.27 Å
O ×4 at 0.2792 0.4014 0.8932; neighbours 1 U at 1.81 Å
O ×4 at 0.3665 0.6202 0.5648; neighbours 1 V at 1.59 Å
O ×4 at 0.0610 0.8485 0.5025; neighbours 1 V at 1.80 Å, 2 U at 2.30–2.32 Å
O ×4 at 0.1407 0.7100 0.7340; neighbours 1 V at 1.90 Å, 2 U at 2.37–2.43 Å
O ×4 at 0.7562 0.5586 0.7564; neighbours 1 U at 1.81 Å
O ×4 at 0.5239 0.7356 0.8604; neighbours 3 H at 0.99–1.04 Å
Volume 137.6 Å³ per formula unit, formation energy -600 kcal/mol

---

K3EuF6
Space group I4/mmm (No. 139), 20 atoms in the conventional cell
Cell: a = 7.068 Å, c = 9.185 Å
K ×4 at 0.0000 0.5000 0.2500; neighbours 4 F at 2.65 Å
K ×2 at 0.0000 0.0000 0.5000; neighbours 2 F at 2.37 Å
Eu ×2 at 0.0000 0.0000 0.0000; neighbours 6 F at 2.20–2.22 Å
F ×8 at 0.8115 0.5000 0.5000; neighbours 1 Eu at 2.20 Å, 2 K at 2.65 Å
F ×4 at 0.5000 0.5000 0.7421; neighbours 1 Eu at 2.22 Å, 1 K at 2.37 Å
Volume 229.4 Å³ per formula unit, formation energy -758 kcal/mol
Same arrangement of atoms: K3HoF6, K3ErF6, K3UF6, K3TbF6